Reactions of solids, 0 K (computed)

3 Li2S + 2 GdCl3 = 6 LiCl + Gd2S3   −58 ± 9 kcal/mol
2 La2O3 + 3 ZrBr4 = 4 LaBr3 + 3 ZrO2   −278 ± 10 kcal/mol
3 Li2Te + 2 AlCl3 = 6 LiCl + Al2Te3   −64 ± 12 kcal/mol